## Relaxed crystal structures (computed, machine-learned potential, ±0.03 eV/atom)

WSi4O10
Space group P4/ncc (No. 130), 60 atoms in the conventional cell, origin choice 2
Cell: a = 7.462 Å, c = 15.839 Å
Si ×16 at 0.9292 0.5185 0.6534; neighbours 4 O at 1.60 Å
W ×4 at 0.2500 0.2500 0.5817; neighbours 4 O at 1.87 Å
O ×16 at 0.0374 0.3805 0.5935; neighbours 1 Si at 1.62 Å, 1 W at 1.87 Å
O ×16 at 0.0019 0.2814 0.3655; neighbours 2 Si at 1.60 Å
O ×8 at 0.4671 0.9671 0.2500; neighbours 2 Si at 1.60 Å
Volume 220.5 Å³ per formula unit, formation energy -2.764 eV/atom

WSi2O6
Space group P-1 (No. 2), 18 atoms in the conventional cell
Cell: a = 5.346 Å, b = 6.549 Å, c = 6.612 Å, α = 85.49 °, β = 74.28 °, γ = 75.98 °
Si ×2 at 0.7636 0.7804 0.6060; neighbours 4 O at 1.59–1.67 Å
Si ×2 at 0.7418 0.3848 0.2263; neighbours 4 O at 1.60–1.66 Å
W ×2 at 0.7458 0.8976 0.1015; neighbours 6 O at 1.92–2.15 Å
O ×2 at 0.5438 0.6423 0.6325; neighbours 2 Si at 1.60 Å
O ×2 at 0.9606 0.3599 0.3574; neighbours 2 Si at 1.61 Å
O ×2 at 0.8081 0.8961 0.3838; neighbours 1 Si at 1.59 Å, 1 W at 1.98 Å
O ×2 at 0.7112 0.6112 0.1116; neighbours 1 Si at 1.60 Å, 1 W at 1.92 Å
O ×2 at 0.1460 0.8089 0.9466; neighbours 1 Si at 1.66 Å, 2 W at 2.07–2.11 Å
O ×2 at 0.3622 0.0548 0.1916; neighbours 1 Si at 1.67 Å, 2 W at 2.01–2.15 Å
Volume 108.1 Å³ per formula unit, formation energy -2.604 eV/atom

WSiO4
Space group Ia-3d (No. 230), 144 atoms in the conventional cell
Cell: a = 11.268 Å
Si ×24 at 0.0000 0.2500 0.8750; neighbours 4 O at 1.63 Å
W ×24 at 0.0000 0.2500 0.6250; neighbours 8 O at 2.15–2.16 Å
O ×96 at 0.0888 0.1860 0.2810; neighbours 1 Si at 1.63 Å, 2 W at 2.15–2.16 Å
Volume 59.6 Å³ per formula unit, formation energy -2.161 eV/atom

## Relaxed crystal structures (±0.03 eV per atom)

Y2Si2O7
Space group P-1 (No. 2), 132 atoms in the conventional cell
Cell: a = 6.567 Å, b = 6.603 Å, c = 35.775 Å, α = 94.61 °, β = 91.08 °, γ = 91.64 °
Y: neighbours 8 O at 2.18–3.19 Å
Si: neighbours 4 O at 1.58–1.73 Å
O: neighbours 1 to 2 Si at 1.58–1.73 Å, 1 to 3 Y at 2.18–3.19 Å
Volume 128.8 Å³ per formula unit, formation energy -40.14 eV per formula unit

Y3Si3O11
Space group P2_1/c (No. 14), 68 atoms in the conventional cell
Cell: a = 7.334 Å, b = 11.225 Å, c = 11.899 Å, β = 120.88 °
Y ×4 at 0.4080 0.2710 0.8131; neighbours 7 O at 2.20–2.50 Å
Y ×4 at 0.7426 0.9747 0.4811; neighbours 7 O at 2.26–2.54 Å
Y ×4 at 0.1976 0.0941 0.9978; neighbours 8 O at 2.24–2.93 Å
Si ×4 at 0.8794 0.2595 0.6138; neighbours 4 O at 1.60–1.65 Å
Si ×4 at 0.7140 0.4645 0.7092; neighbours 4 O at 1.61–1.66 Å
Si ×4 at 0.7167 0.4093 0.2401; neighbours 4 O at 1.61–1.67 Å
O ×4 at 0.7176 0.1833 0.4864; neighbours 1 Si at 1.61 Å, 2 Y at 2.21–2.35 Å
O ×4 at 0.1047 0.2814 0.6263; neighbours 1 Si at 1.60 Å, 2 Y at 2.20–2.41 Å
O ×4 at 0.8994 0.4806 0.8620; neighbours 1 Si at 1.63 Å, 2 Y at 2.29–2.31 Å
O ×4 at 0.7970 0.3932 0.6219; neighbours 2 Si at 1.64–1.66 Å, 1 Y at 2.68 Å
O ×4 at 0.8915 0.1824 0.7357; neighbours 2 Si at 1.65 Å, 1 Y at 2.93 Å
O ×4 at 0.3480 0.0892 0.8704; neighbours 1 Si at 1.62 Å, 2 Y at 2.26–2.29 Å
O ×4 at 0.3478 0.4795 0.8616; neighbours 1 Si at 1.63 Å, 3 Y at 2.28–2.54 Å
O ×4 at 0.5088 0.1008 0.1975; neighbours 1 Si at 1.61 Å, 2 Y at 2.30–2.36 Å
O ×4 at 0.4868 0.3508 0.1914; neighbours 1 Si at 1.61 Å, 2 Y at 2.27–2.33 Å
O ×4 at 0.8484 0.4453 0.3922; neighbours 1 Si at 1.61 Å, 2 Y at 2.24 Å
O ×4 at 0.2523 0.2856 0.9509; neighbours 3 Y at 2.26–2.44 Å
Volume 210.2 Å³ per formula unit, formation energy -58.89 eV per formula unit

YbSiO3
Space group Pm-3m (No. 221), 5 atoms in the conventional cell
Cell: a = 3.584 Å
Yb ×1 at 0.5000 0.5000 0.5000; neighbours 12 O at 2.53 Å
Si ×1 at 0.0000 0.0000 0.0000; neighbours 6 O at 1.79 Å
O ×3 at 0.0000 0.0000 0.5000; neighbours 2 Si at 1.79 Å, 4 Yb at 2.53 Å
Volume 46.0 Å³ per formula unit, formation energy -15.64 eV per formula unit